## Relaxed crystal structures (computed, from a machine-learned potential, ±5 kJ/mol per atom)

La4IrCd
Space group F-43m (No. 216), 96 atoms in the conventional cell
Cell: a = 14.228 Å
La ×16 at 0.0980 0.0980 0.0980; neighbours 3 Ir at 2.95 Å, 3 Cd at 3.60 Å, 9 La at 3.61–3.94 Å
La ×24 at 0.9412 0.2500 0.2500; neighbours 2 Ir at 2.93 Å, 2 Cd at 3.64 Å, 10 La at 3.75–3.85 Å
La ×24 at 0.8107 0.5000 0.0000; neighbours 2 Cd at 3.47 Å, 2 Ir at 3.61 Å, 10 La at 3.61–3.81 Å
Cd ×16 at 0.8280 0.3280 0.8280; neighbours 3 Cd at 3.14 Å, 9 La at 3.47–3.64 Å
Ir ×16 at 0.3915 0.3915 0.8915; neighbours 9 La at 2.93–3.61 Å
Volume 180.0 Å³ per formula unit, formation energy -225 kJ/mol
Same arrangement of atoms: MgDy4Co, Tb4PtCd, MgSm4Pd, La4PdCd

---

Hf9Re4Fe
Space group P6_3/mmc (No. 194), 28 atoms in the conventional cell
Cell: a = 8.532 Å, c = 8.441 Å
Hf ×12 at 0.1995 0.8005 0.9419; neighbours 1 Fe at 2.56 Å, 4 Re at 2.92–3.03 Å, 9 Hf at 3.11–3.43 Å
Hf ×6 at 0.5407 0.4593 0.7500; neighbours 2 Re at 2.86 Å, 1 Fe at 3.06 Å, 10 Hf at 3.14–3.23 Å
Fe ×2 at 0.3333 0.6667 0.7500; neighbours 9 Hf at 2.56–3.06 Å
Re ×6 at 0.8899 0.1101 0.7500; neighbours 4 Re at 2.66–2.82 Å, 8 Hf at 2.86–3.03 Å
Re ×2 at 0.0000 0.0000 0.0000; neighbours 6 Re at 2.66 Å, 6 Hf at 2.99 Å
Volume 266.1 Å³ per formula unit, formation energy -389 kJ/mol
Same arrangement of atoms: Hf9W4Fe


## Relaxed crystal structures (±6 kJ/mol per atom)

### U3As2O19
Space group Pca2_1 (No. 29), 96 atoms in the conventional cell
Cell: a = 21.023 Å, b = 11.443 Å, c = 7.229 Å
U ×4 at 0.9211 0.3396 0.8355
U ×4 at 0.8502 0.2332 0.3351
U ×4 at 0.9031 0.8434 0.8333
As ×4 at 0.8132 0.1343 0.8354
As ×4 at 0.9775 0.3978 0.3362
O ×4 at 0.9919 0.5399 0.3351
O ×4 at 0.8414 0.2155 0.6596
O ×4 at 0.7354 0.1109 0.8350
O ×4 at 0.9313 0.3523 0.1599
O ×4 at 0.8413 0.2161 0.0109
O ×4 at 0.7975 0.3533 0.3342
O ×4 at 0.9018 0.1113 0.3354
O ×4 at 0.9734 0.2186 0.8346
O ×4 at 0.8484 0.0024 0.8374
O ×4 at 0.9304 0.3536 0.5112
O ×4 at 0.8682 0.4592 0.8361
O ×4 at 0.0462 0.3222 0.3390
O ×4 at 0.9582 0.9003 0.9992
O ×4 at 0.8305 0.7658 0.7954
O ×4 at 0.9586 0.8999 0.6624
O ×4 at 0.8572 0.8493 0.3303
O ×4 at 0.8416 0.8109 0.1820
O ×4 at 0.7442 0.5759 0.0500
O ×4 at 0.8030 0.6049 0.4673
Volume 434.8 Å³ per formula unit, formation energy -4400 kJ/mol

### KNiAu3C6N6
Space group P312 (No. 149), 17 atoms in the conventional cell
Cell: a = 6.714 Å, c = 7.803 Å
K ×1 at 0.0000 0.0000 0.5000
Ni ×1 at 0.3333 0.6667 0.5000
Au ×3 at 0.8295 0.1705 0.0000
C ×6 at 0.9873 0.3269 0.7845
N ×6 at 0.0875 0.4223 0.6617
Volume 304.6 Å³ per formula unit, formation energy 318 kJ/mol

### ThRh3
Space group Pm-3m (No. 221), 4 atoms in the conventional cell
Cell: a = 4.082 Å
Th ×1 at 0.5000 0.5000 0.5000
Rh ×3 at 0.5000 0.0000 0.0000
Volume 68.0 Å³ per formula unit, formation energy -262 kJ/mol
Same arrangement of atoms: NbOs3, PmTm3, ZrRu3, ScNi3

### Na7ZnSi3Ge3P3O24
Space group P1 (No. 1), 123 atoms in the conventional cell
Cell: a = 8.603 Å, b = 8.633 Å, c = 21.227 Å, α = 90.91 °, β = 91.18 °, γ = 119.65 °
Na: neighbours 6 to 10 O at 2.18–3.05 Å
Zn: neighbours 4 to 6 O at 1.90–2.22 Å
Si: neighbours 4 O at 1.57–1.70 Å
Ge: neighbours 5 to 6 O at 1.75–2.10 Å
P: neighbours 4 O at 1.49–1.59 Å
O: neighbours 0 to 1 P at 1.49–1.59 Å, 0 to 1 Zn at 1.90–2.22 Å, 0 to 4 Na at 2.18–3.05 Å, 0 to 1 Ge at 1.75–2.10 Å, 0 to 1 Si at 1.57–1.70 Å
Volume 456.4 Å³ per formula unit, formation energy -9693 kJ/mol

### PuH2CP2O6
Space group C2/m (No. 12), 48 atoms in the conventional cell
Cell: a = 8.277 Å, b = 13.638 Å, c = 5.298 Å, β = 112.96 °
Pu ×4 at 0.5000 0.7332 0.5000
P ×8 at 0.2524 0.8847 0.1315
H ×4 at 0.0898 0.0000 0.2627
H ×4 at 0.8127 0.5000 0.4870
C ×4 at 0.2239 0.0000 0.2702
O ×8 at 0.3023 0.6940 0.7059
O ×8 at 0.4462 0.8618 0.2102
O ×8 at 0.3583 0.6192 0.1739
Volume 137.7 Å³ per formula unit, formation energy -2463 kJ/mol

### IrCuAl2
Space group Cm (No. 8), 8 atoms in the conventional cell
Cell: a = 8.953 Å, b = 2.949 Å, c = 4.253 Å, β = 107.33 °
Al ×2 at 0.6315 0.5000 0.3101
Al ×2 at 0.3708 0.0000 0.9449
Cu ×2 at 0.6277 0.0000 0.8027
Ir ×2 at 0.3700 0.5000 0.4423
Volume 53.6 Å³ per formula unit, formation energy -216 kJ/mol